Crystal structure (calculated, machine-learned potential, ±0.05 eV per atom)

### MgLa
Space group C2/m (No. 12), 12 atoms in the conventional cell
Cell: a = 12.124 Å, b = 3.562 Å, c = 9.119 Å, β = 111.88 °
La ×4 at 0.8184 0.5000 0.6886
La ×2 at 0.0000 0.0000 0.5000
Mg ×4 at 0.1499 0.5000 0.8661
Mg ×2 at 0.5000 0.5000 0.0000
Volume 60.9 Å³ per formula unit, formation energy -0.04 eV per formula unit

---

Crystal structures (±1.2 kcal/mol per atom)

Li2PrN5O15
Space group Pnnm (No. 58), 92 atoms in the conventional cell
Cell: a = 9.020 Å, b = 10.377 Å, c = 11.490 Å
Li ×8 at 0.6277 0.7679 0.3156; neighbours 6 O at 2.05–2.30 Å
Pr ×2 at 0.0000 0.5000 0.5000; neighbours 12 O at 2.58–2.62 Å
Pr ×2 at 0.0000 0.0000 0.5000; neighbours 12 O at 2.54–2.73 Å
N ×8 at 0.6025 0.3438 0.2099; neighbours 3 O at 1.22–1.27 Å
N ×4 at 0.5000 0.0000 0.2636; neighbours 3 O at 1.21–1.27 Å
N ×4 at 0.6714 0.7507 0.0000; neighbours 3 O at 1.23–1.29 Å
N ×4 at 0.7104 0.6479 0.5000; neighbours 3 O at 1.24–1.26 Å
O ×8 at 0.4668 0.3719 0.2054; neighbours 1 N at 1.26 Å, 1 Li at 2.11 Å, 1 Pr at 2.73 Å
O ×8 at 0.9421 0.4093 0.7042; neighbours 1 N at 1.27 Å, 1 Li at 2.05 Å, 1 Pr at 2.58 Å
O ×4 at 0.1011 0.7803 0.0000; neighbours 1 N at 1.24 Å, 2 Li at 2.19 Å
O ×8 at 0.8133 0.8886 0.3692; neighbours 1 N at 1.27 Å, 1 Li at 2.18 Å, 1 Pr at 2.54 Å
O ×8 at 0.8473 0.7736 0.7855; neighbours 1 N at 1.22 Å, 1 Li at 2.30 Å
O ×4 at 0.5000 0.0000 0.3685; neighbours 1 N at 1.21 Å
O ×8 at 0.2315 0.3879 0.5940; neighbours 1 N at 1.26 Å, 1 Li at 2.30 Å, 1 Pr at 2.62 Å
O ×4 at 0.5286 0.7528 0.0000; neighbours 1 N at 1.29 Å, 2 Pr at 2.58–2.64 Å
O ×4 at 0.2632 0.1453 0.0000; neighbours 1 N at 1.23 Å, 1 Pr at 2.61 Å
O ×4 at 0.7335 0.6447 0.0000; neighbours 1 N at 1.23 Å, 1 Pr at 2.59 Å
Volume 268.9 Å³ per formula unit, formation energy -542 kcal/mol

CaBiF6
Space group R-3 (No. 148), 24 atoms in the conventional cell
Cell: a = 5.522 Å, c = 15.532 Å
Ca ×3 at 0.6667 0.3333 0.8333; neighbours 6 F at 2.26 Å
Bi ×3 at 0.0000 0.0000 0.0000; neighbours 6 F at 2.11 Å
F ×18 at 0.3213 0.0279 0.9202; neighbours 1 Bi at 2.11 Å, 1 Ca at 2.26 Å
Volume 136.7 Å³ per formula unit, formation energy -502 kcal/mol

ZrW4Al
Space group F-43m (No. 216), 24 atoms in the conventional cell
Cell: a = 7.498 Å
Zr ×4 at 0.2500 0.2500 0.7500; neighbours 12 W at 3.11 Å, 4 Al at 3.25 Å
Al ×4 at 0.5000 0.5000 0.5000; neighbours 12 W at 3.11 Å, 4 Zr at 3.25 Å
W ×16 at 0.3745 0.6255 0.8745; neighbours 6 W at 2.64–2.66 Å, 3 Al at 3.11 Å, 3 Zr at 3.11 Å
Volume 105.4 Å³ per formula unit, formation energy 25 kcal/mol

Al3Cr3Sb2O16
Space group Cm (No. 8), 48 atoms in the conventional cell
Cell: a = 9.803 Å, b = 5.706 Å, c = 9.126 Å, β = 91.00 °
Al ×2 at 0.1629 0.0000 0.1975; neighbours 6 O at 1.84–1.98 Å
Al ×4 at 0.5880 0.2429 0.6985; neighbours 6 O at 1.84–2.02 Å
Cr ×4 at 0.4075 0.2483 0.2208; neighbours 6 O at 1.82–2.03 Å
Cr ×2 at 0.8366 0.0000 0.7349; neighbours 6 O at 1.73–2.05 Å
Sb ×2 at 0.3332 0.0000 0.4965; neighbours 6 O at 1.92–2.05 Å
Sb ×2 at 0.6549 0.0000 0.9911; neighbours 6 O at 1.92–2.08 Å
O ×4 at 0.4208 0.2511 0.6028; neighbours 1 Al at 1.84 Å, 1 Sb at 1.92 Å, 1 Cr at 2.05 Å
O ×2 at 0.4808 0.0000 0.3436; neighbours 2 Cr at 1.94 Å, 1 Sb at 2.03 Å
O ×2 at 0.3355 0.0000 0.1064; neighbours 2 Cr at 1.89 Å, 1 Al at 1.90 Å
O ×2 at 0.0010 0.0000 0.3014; neighbours 2 Cr at 1.85 Å, 1 Al at 1.86 Å
O ×2 at 0.0022 0.0000 0.8034; neighbours 1 Cr at 1.73 Å, 2 Al at 1.95 Å
O ×4 at 0.2584 0.2166 0.3350; neighbours 1 Cr at 1.82 Å, 1 Al at 1.98 Å, 1 Sb at 2.05 Å
O ×2 at 0.8252 0.0000 0.1050; neighbours 2 Cr at 1.95 Å, 1 Sb at 1.95 Å
O ×2 at 0.1662 0.0000 0.6050; neighbours 2 Al at 1.87 Å, 1 Sb at 1.93 Å
O ×4 at 0.7479 0.2173 0.8402; neighbours 1 Cr at 1.80 Å, 1 Al at 2.02 Å, 1 Sb at 2.08 Å
O ×2 at 0.6818 0.0000 0.6079; neighbours 2 Al at 1.86 Å, 1 Cr at 1.89 Å
O ×4 at 0.5786 0.2554 0.0996; neighbours 1 Al at 1.84 Å, 1 Sb at 1.92 Å, 1 Cr at 2.03 Å
O ×2 at 0.5250 0.0000 0.8269; neighbours 2 Al at 1.92 Å, 1 Sb at 1.95 Å
Volume 255.2 Å³ per formula unit, formation energy -1202 kcal/mol

Zn3H30P6N6O26
Space group P-1 (No. 2), 71 atoms in the conventional cell
Cell: a = 7.369 Å, b = 9.614 Å, c = 9.726 Å, α = 102.93 °, β = 91.02 °, γ = 100.83 °
Zn ×1 at 0.5000 0.0000 0.5000; neighbours 6 O at 2.03–2.14 Å
Zn ×2 at 0.0883 0.3337 0.1393; neighbours 5 O at 2.00–2.10 Å
P ×2 at 0.6646 0.2421 0.0337; neighbours 2 O at 1.50 Å, 2 N at 1.65–1.67 Å
P ×2 at 0.5064 0.4032 0.2817; neighbours 2 O at 1.49–1.51 Å, 2 N at 1.67 Å
P ×2 at 0.7466 0.1981 0.3094; neighbours 2 O at 1.49–1.51 Å, 2 N at 1.66 Å
H ×2 at 0.6906 0.4904 0.1186; neighbours 1 N at 1.02 Å
H ×2 at 0.6280 0.3631 0.4837; neighbours 1 N at 1.02 Å
H ×2 at 0.5742 0.0325 0.1209; neighbours 1 N at 1.02 Å
H ×2 at 0.0326 0.5850 0.2862; neighbours 1 O at 0.98 Å
H ×2 at 0.9414 0.6740 0.5266; neighbours 1 O at 0.98 Å
H ×2 at 0.8710 0.9496 0.3341; neighbours 1 O at 0.98 Å
H ×2 at 0.9434 0.8159 0.3606; neighbours 1 O at 0.98 Å
H ×2 at 0.5242 0.2783 0.6507; neighbours 1 O at 0.98 Å
H ×2 at 0.5585 0.1755 0.7466; neighbours 1 O at 0.98 Å
H ×2 at 0.1374 0.2355 0.8687; neighbours 1 O at 0.98 Å
H ×2 at 0.3306 0.2619 0.9455; neighbours 1 O at 0.98 Å
H ×2 at 0.8190 0.9972 0.6475; neighbours 1 O at 0.98 Å
H ×2 at 0.6964 0.8484 0.6586; neighbours 1 O at 0.97 Å
H ×2 at 0.7712 0.6238 0.4154; neighbours 1 O at 0.98 Å
H ×2 at 0.1070 0.6156 0.1399; neighbours 1 O at 0.98 Å
N ×2 at 0.6155 0.3948 0.1320; neighbours 1 H at 1.02 Å, 2 P at 1.67 Å
N ×2 at 0.6231 0.3215 0.3778; neighbours 1 H at 1.02 Å, 2 P at 1.66 Å
N ×2 at 0.6512 0.1360 0.1465; neighbours 1 H at 1.02 Å, 2 P at 1.65 Å
O ×2 at 0.5205 0.1700 0.9161; neighbours 1 P at 1.50 Å
O ×2 at 0.8604 0.2832 0.9921; neighbours 1 P at 1.51 Å, 1 Zn at 2.10 Å
O ×2 at 0.3137 0.3128 0.2474; neighbours 1 P at 1.51 Å, 1 Zn at 2.02 Å
O ×2 at 0.5283 0.5592 0.3570; neighbours 1 P at 1.49 Å
O ×2 at 0.7230 0.0785 0.3864; neighbours 1 P at 1.49 Å, 1 Zn at 2.11 Å
O ×2 at 0.9444 0.2708 0.2981; neighbours 1 P at 1.51 Å, 1 Zn at 2.03 Å
O ×2 at 0.9055 0.6557 0.4261; neighbours 2 H at 0.98 Å
O ×2 at 0.9562 0.8848 0.2994; neighbours 2 H at 0.98 Å
O ×2 at 0.5685 0.1887 0.6500; neighbours 2 H at 0.98 Å, 1 Zn at 2.03 Å
O ×2 at 0.2171 0.3015 0.9482; neighbours 2 H at 0.98 Å, 1 Zn at 2.09 Å
O ×2 at 0.7026 0.9292 0.6134; neighbours 2 H at 0.97 Å, 1 Zn at 2.14 Å
O ×2 at 0.0940 0.5471 0.2013; neighbours 2 H at 0.98 Å, 1 Zn at 2.00 Å
O ×2 at 0.0552 0.0288 0.0495; neighbours 1 O at 1.21 Å
Volume 658.3 Å³ per formula unit, formation energy -2083 kcal/mol

Nb9PdAs7
Space group P-6 (No. 174), 51 atoms in the conventional cell
Cell: a = 16.643 Å, c = 3.544 Å
Nb ×3 at 0.1335 0.0877 0.0000; neighbours 6 As at 2.62–2.64 Å, 8 Nb at 3.30–3.54 Å
Nb ×3 at 0.6969 0.0091 0.0000; neighbours 5 As at 2.63–2.73 Å, 10 Nb at 3.03–3.55 Å
Nb ×3 at 0.1713 0.9108 0.0000; neighbours 5 As at 2.62–2.73 Å, 10 Nb at 3.04–3.54 Å
Nb ×3 at 0.9801 0.5350 0.5000; neighbours 5 As at 2.59–2.66 Å, 9 Nb at 3.03–3.54 Å, 1 Pd at 3.15 Å
Nb ×3 at 0.5410 0.3385 0.0000; neighbours 5 As at 2.65–2.81 Å, 4 Pd at 2.94–2.95 Å, 8 Nb at 3.18–3.70 Å
Nb ×3 at 0.3502 0.1328 0.0000; neighbours 5 As at 2.60–2.75 Å, 2 Pd at 2.98 Å, 8 Nb at 3.07–3.54 Å
Nb ×3 at 0.0221 0.3635 0.5000; neighbours 5 As at 2.62–2.73 Å, 9 Nb at 3.04–3.54 Å, 1 Pd at 3.19 Å
Nb ×3 at 0.5944 0.8387 0.5000; neighbours 5 As at 2.62–2.72 Å, 10 Nb at 3.04–3.54 Å
Nb ×3 at 0.4211 0.6207 0.5000; neighbours 6 As at 2.62–2.64 Å, 8 Nb at 3.31–3.54 Å
As ×1 at 0.6667 0.3333 0.5000; neighbours 3 Pd at 2.52 Å, 6 Nb at 2.78 Å
As ×1 at 0.0000 0.0000 0.5000; neighbours 6 Nb at 2.64 Å
As ×1 at 0.3333 0.6667 0.0000; neighbours 6 Nb at 2.64 Å
As ×3 at 0.5526 0.7073 0.0000; neighbours 7 Nb at 2.62–2.73 Å
As ×3 at 0.3767 0.4895 0.0000; neighbours 7 Nb at 2.62–2.73 Å
As ×3 at 0.5946 0.5275 0.0000; neighbours 2 Pd at 2.47 Å, 6 Nb at 2.59–2.81 Å
As ×3 at 0.1793 0.2195 0.5000; neighbours 7 Nb at 2.62–2.72 Å
As ×3 at 0.4043 0.2641 0.5000; neighbours 7 Nb at 2.60–2.66 Å, 1 Pd at 2.72 Å
As ×3 at 0.2204 0.0434 0.5000; neighbours 7 Nb at 2.61–2.73 Å
Pd ×3 at 0.5128 0.1846 0.5000; neighbours 4 As at 2.47–2.72 Å, 8 Nb at 2.94–3.19 Å
Volume 283.4 Å³ per formula unit, formation energy -290 kcal/mol